# Crystal structures (calculated, from a machine-learned potential, ±0.03 eV/atom)

Ga4SbN3S9O2
Space group P1 (No. 1), 76 atoms in the conventional cell
Cell: a = 9.674 Å, b = 12.816 Å, c = 13.139 Å, α = 90.98 °, β = 93.34 °, γ = 90.39 °
Ga: neighbours 0 to 1 N at 1.90–1.99 Å, 1 to 3 S at 2.18–2.43 Å, 0 to 1 O at 1.79–1.90 Å
Sb: neighbours 3 S at 2.36–2.65 Å
S: neighbours 0 to 3 Ga at 2.18–2.43 Å, 0 to 1 Sb at 2.36–2.65 Å, 0 to 1 O at 1.59–1.70 Å, 0 to 2 N at 1.46–1.84 Å
N: neighbours 1 to 3 S at 1.46–1.84 Å, 0 to 1 Ga at 1.90–1.99 Å
O: neighbours 0 to 2 S at 1.59–1.70 Å, 0 to 2 Ga at 1.79–1.90 Å
Volume 406.5 Å³ per formula unit, formation energy −0.238 eV/atom

---

GaNSe2O8
Space group P1 (No. 1), 12 atoms in the conventional cell
Cell: a = 4.921 Å, b = 4.925 Å, c = 8.437 Å, α = 80.33 °, β = 80.35 °, γ = 60.05 °
Ga ×1 at 0.0074 0.0057 0.0142
Se ×1 at 0.7150 0.7099 0.8094
Se ×1 at 0.3031 0.3033 0.2069
N ×1 at 0.8772 0.9212 0.5222
O ×1 at 0.0028 0.7434 0.8545
O ×1 at 0.7417 0.3660 0.8537
O ×1 at 0.3003 0.6375 0.1310
O ×1 at 0.3692 0.0004 0.8530
O ×1 at 0.0173 0.2996 0.1291
O ×1 at 0.6389 0.0155 0.1324
O ×1 at 0.7649 0.7292 0.5957
O ×1 at 0.2622 0.2682 0.3979
Volume 173.8 Å³ per formula unit, formation energy −0.607 eV/atom

---

ZnGa3N3O
Space group Cc (No. 9), 64 atoms in the conventional cell
Cell: a = 6.380 Å, b = 11.069 Å, c = 10.383 Å, β = 90.05 °
Zn ×4 at 0.1322 0.3355 0.7469
Zn ×4 at 0.3809 0.2477 0.9968
Ga ×4 at 0.6193 0.3346 0.7524
Ga ×4 at 0.3772 0.0833 0.7505
Ga ×4 at 0.8739 0.0792 0.7506
Ga ×4 at 0.6225 0.0034 0.0013
Ga ×4 at 0.8691 0.2494 0.0019
Ga ×4 at 0.1278 0.9997 0.9990
N ×4 at 0.3836 0.2470 0.6863
N ×4 at 0.1256 0.0000 0.6873
N ×4 at 0.6322 0.3360 0.9368
N ×4 at 0.3761 0.4162 0.4374
N ×4 at 0.8751 0.4208 0.4367
N ×4 at 0.6257 0.0050 0.6854
O ×4 at 0.6161 0.1635 0.4429
O ×4 at 0.8662 0.2463 0.6957
Volume 91.7 Å³ per formula unit, formation energy −0.943 eV/atom